Crystal structures (calculated, from a machine-learned potential, ±5 kJ/mol per atom)

SrMg6Cd
Space group Pm (No. 6), 8 atoms in the conventional cell
Cell: a = 5.599 Å, b = 4.978 Å, c = 7.434 Å, β = 92.42 °
Sr ×1 at 0.8106 0.5000 0.5162
Mg ×1 at 0.8181 0.5000 0.0006
Mg ×1 at 0.3311 0.5000 0.7876
Mg ×1 at 0.3092 0.5000 0.2197
Mg ×1 at 0.6659 0.0000 0.2025
Mg ×1 at 0.1379 0.0000 0.9745
Mg ×1 at 0.2904 0.0000 0.4946
Cd ×1 at 0.6367 0.0000 0.8042
Volume 207.0 Å³ per formula unit, formation energy −22 kJ/mol

ZnY2As2O
Space group P-1 (No. 2), 6 atoms in the conventional cell
Cell: a = 4.054 Å, b = 4.056 Å, c = 9.835 Å, α = 90.31 °, β = 91.72 °, γ = 90.01 °
Y ×2 at 0.9815 0.9969 0.2975
Zn ×1 at 0.5000 0.5000 0.0000
As ×2 at 0.5230 0.5040 0.7661
O ×1 at 0.0000 0.0000 0.5000
Volume 161.6 Å³ per formula unit, formation energy −913 kJ/mol

Mg4Si3
Space group P1 (No. 1), 14 atoms in the conventional cell
Cell: a = 5.312 Å, b = 6.739 Å, c = 7.942 Å, α = 68.46 °, β = 84.77 °, γ = 84.07 °
Mg ×1 at 0.7810 0.2614 0.2620
Mg ×1 at 0.5871 0.0669 0.0118
Mg ×1 at 0.1693 0.4128 0.4401
Mg ×1 at 0.6137 0.4415 0.6200
Mg ×1 at 0.5820 0.6492 0.9016
Mg ×1 at 0.3439 0.9324 0.4188
Mg ×1 at 0.8778 0.0118 0.6617
Mg ×1 at 0.0844 0.7642 0.0724
Si ×1 at 0.5919 0.6594 0.2507
Si ×1 at 0.2767 0.3404 0.1189
Si ×1 at 0.0566 0.2324 0.9049
Si ×1 at 0.8678 0.8048 0.4050
Si ×1 at 0.0521 0.6057 0.7088
Si ×1 at 0.3656 0.0672 0.7233
Volume 131.3 Å³ per formula unit, formation energy 27 kJ/mol

Zr4N2O5
Space group I4cm (No. 108), 88 atoms in the conventional cell
Cell: a = 10.163 Å, c = 10.042 Å
Zr ×16 at 0.4706 0.2557 0.7472
Zr ×4 at 0.0000 0.0000 0.9978
Zr ×4 at 0.0000 0.5000 0.4629
Zr ×8 at 0.7289 0.7711 0.4751
N ×8 at 0.3634 0.1366 0.8853
N ×8 at 0.6103 0.8897 0.6066
O ×16 at 0.6370 0.3966 0.3717
O ×16 at 0.1494 0.1168 0.1170
O ×8 at 0.8780 0.3780 0.3176
Volume 129.7 Å³ per formula unit, formation energy −3322 kJ/mol

LiFe3O6
Space group P-1 (No. 2), 20 atoms in the conventional cell
Cell: a = 5.209 Å, b = 5.213 Å, c = 8.677 Å, α = 98.76 °, β = 99.75 °, γ = 115.67 °
Li ×2 at 0.6670 0.3549 0.2505
Fe ×2 at 0.7856 0.5416 0.5881
Fe ×2 at 0.1250 0.8870 0.2500
Fe ×2 at 0.5340 0.7885 0.0860
O ×2 at 0.5577 0.7339 0.5870
O ×2 at 0.9935 0.3316 0.5879
O ×2 at 0.9269 0.1340 0.2566
O ×2 at 0.3656 0.6782 0.2455
O ×2 at 0.7534 0.5914 0.0932
O ×2 at 0.3460 0.0237 0.0834
Volume 101.2 Å³ per formula unit, formation energy −1448 kJ/mol

Mg14YCu
Space group Amm2 (No. 38), 32 atoms in the conventional cell
Cell: a = 10.153 Å, b = 6.212 Å, c = 11.433 Å
Y ×2 at 0.5000 0.5000 0.6864
Mg ×2 at 0.0000 0.5000 0.6670
Mg ×2 at 0.0000 0.0000 0.6701
Mg ×4 at 0.5000 0.7619 0.4386
Mg ×4 at 0.0000 0.7441 0.4181
Mg ×8 at 0.2511 0.7505 0.5805
Mg ×4 at 0.2408 0.0000 0.3344
Mg ×4 at 0.2843 0.5000 0.3146
Cu ×2 at 0.5000 0.0000 0.6451
Volume 360.5 Å³ per formula unit, formation energy 17 kJ/mol